Relaxed crystal structures (calculated, from a machine-learned potential, ±5 kJ/mol per atom)

NdHO
Space group P4/nmm (No. 129), 24 atoms in the conventional cell
Cell: a = 7.784 Å, c = 5.498 Å
Nd ×2; neighbours 4 O at 2.32 Å, 4 H at 2.48 Å
Nd ×2; neighbours 4 O at 2.35 Å, 4 H at 2.42 Å
Nd ×4; neighbours 4 O at 2.36 Å, 4 H at 2.41 Å
H ×8; neighbours 4 Nd at 2.41–2.48 Å
O ×8; neighbours 4 Nd at 2.32–2.36 Å
Volume 41.6 Å³ per formula unit, formation energy -697 kJ/mol
Same arrangement of atoms: LaHO

---

ZnTa5P9O36
Space group P3c1 (No. 158), 102 atoms in the conventional cell
Cell: a = 8.624 Å, c = 22.171 Å
Ta ×2; neighbours 6 O at 1.92–1.98 Å
Ta ×2; neighbours 6 O at 1.95 Å
Ta ×2; neighbours 6 O at 1.95–1.97 Å
Ta ×2; neighbours 6 O at 1.90–1.99 Å
Ta ×2; neighbours 6 O at 1.90–2.01 Å
Zn ×2; neighbours 6 O at 2.03–2.08 Å
P ×6; neighbours 4 O at 1.46–1.56 Å
P ×6; neighbours 4 O at 1.47–1.56 Å
P ×6; neighbours 4 O at 1.52 Å
O ×6; neighbours 1 P at 1.55 Å, 1 Ta at 1.92 Å
O ×6; neighbours 1 P at 1.54 Å, 1 Ta at 1.96 Å
O ×6; neighbours 1 P at 1.47 Å, 1 Zn at 2.08 Å
O ×6; neighbours 1 P at 1.56 Å, 1 Ta at 1.95 Å
O ×6; neighbours 1 P at 1.52 Å, 1 Ta at 1.99 Å
O ×6; neighbours 1 P at 1.52 Å, 1 Ta at 2.01 Å
O ×6; neighbours 1 P at 1.53 Å, 1 Ta at 1.98 Å
O ×6; neighbours 1 P at 1.54 Å, 1 Ta at 1.95 Å
O ×6; neighbours 1 P at 1.46 Å, 1 Zn at 2.03 Å
O ×6; neighbours 1 P at 1.53 Å, 1 Ta at 1.97 Å
O ×6; neighbours 1 P at 1.56 Å, 1 Ta at 1.90 Å
O ×6; neighbours 1 P at 1.56 Å, 1 Ta at 1.90 Å
Volume 714.0 Å³ per formula unit, formation energy -13309 kJ/mol
Same arrangement of atoms: CaNb5P9O36, MgTa5P9O36, ZnNb5P9O36

---

V3Co20B6
Space group Fm-3m (No. 225), 116 atoms in the conventional cell
Cell: a = 10.394 Å
V ×4; neighbours 12 Co at 2.50 Å, 6 B at 2.84 Å
V ×8; neighbours 16 Co at 2.35–2.85 Å
Co ×32; neighbours 3 B at 2.08 Å, 1 V at 2.35 Å, 9 Co at 2.48–2.57 Å
Co ×48; neighbours 2 B at 2.07 Å, 9 Co at 2.35–2.57 Å, 3 V at 2.50–2.85 Å
B ×24; neighbours 8 Co at 2.07 Å, 1 V at 2.84 Å
Volume 280.8 Å³ per formula unit, formation energy -642 kJ/mol
Same arrangement of atoms: Mn3Co20B6, U3Pd20Si6, Gd3Pd20P6, Zr3Ni20B6

---

ZrTi2O
Space group P6/mmm (No. 191), 8 atoms in the conventional cell
Cell: a = 4.633 Å, c = 6.665 Å
Zr ×1; neighbours 12 Ti at 3.03 Å, 2 Zr at 3.33 Å
Zr ×1; neighbours 6 O at 2.67 Å, 12 Ti at 3.28 Å, 2 Zr at 3.33 Å
Ti ×4; neighbours 1 O at 1.90 Å, 4 Ti at 2.67–2.86 Å, 6 Zr at 3.03–3.28 Å
O ×2; neighbours 2 Ti at 1.90 Å, 3 Zr at 2.67 Å
Volume 62.0 Å³ per formula unit, formation energy -440 kJ/mol

---

NaCa2H8B9O20
Space group P2_1/c (No. 14), 160 atoms in the conventional cell
Cell: a = 11.424 Å, b = 12.463 Å, c = 10.502 Å, β = 99.28 °
Na ×4; neighbours 7 O at 2.32–2.68 Å
Ca ×4; neighbours 7 O at 2.32–2.57 Å
Ca ×4; neighbours 9 O at 2.35–2.99 Å
B ×4; neighbours 4 O at 1.44–1.49 Å
B ×4; neighbours 3 O at 1.36–1.38 Å
B ×4; neighbours 3 O at 1.36–1.38 Å
B ×4; neighbours 3 O at 1.36–1.38 Å
B ×4; neighbours 4 O at 1.45–1.50 Å
B ×4; neighbours 4 O at 1.44–1.48 Å
B ×4; neighbours 4 O at 1.46–1.49 Å
B ×4; neighbours 4 O at 1.44–1.49 Å
B ×4; neighbours 3 O at 1.36 Å
H ×4; neighbours 1 O at 0.98 Å
H ×4; neighbours 1 O at 0.97 Å
H ×4; neighbours 1 O at 0.98 Å
H ×4; neighbours 1 O at 0.98 Å
H ×4; neighbours 1 O at 0.97 Å
H ×4; neighbours 1 O at 0.96 Å
H ×4; neighbours 1 O at 0.96 Å
H ×4; neighbours 1 O at 0.97 Å
O ×4; neighbours 2 B at 1.44–1.46 Å, 1 Ca at 2.35 Å, 1 Na at 2.46 Å
O ×4; neighbours 2 B at 1.36–1.50 Å, 1 Na at 2.37 Å
O ×4; neighbours 2 B at 1.36–1.47 Å
O ×4; neighbours 2 B at 1.36–1.48 Å, 1 Ca at 2.48 Å
O ×4; neighbours 2 B at 1.37–1.48 Å, 1 Ca at 2.36 Å
O ×4; neighbours 2 B at 1.36–1.49 Å, 1 Ca at 2.36 Å
O ×4; neighbours 2 B at 1.44 Å, 1 Na at 2.34 Å, 1 Ca at 2.53 Å
O ×4; neighbours 2 B at 1.38–1.49 Å, 1 Na at 2.52 Å
O ×4; neighbours 1 H at 0.98 Å, 1 B at 1.47 Å, 2 Ca at 2.51–2.57 Å
O ×4; neighbours 2 B at 1.45 Å, 1 Ca at 2.45 Å
O ×4; neighbours 2 B at 1.36–1.49 Å, 1 Ca at 2.50 Å
O ×4; neighbours 2 B at 1.37–1.46 Å, 1 Ca at 2.54 Å
O ×4; neighbours 1 H at 0.98 Å, 1 B at 1.44 Å, 2 Ca at 2.32–2.99 Å
O ×4; neighbours 2 B at 1.38–1.49 Å, 1 Ca at 2.37 Å
O ×4; neighbours 1 H at 0.97 Å, 1 B at 1.47 Å, 1 Na at 2.33 Å, 1 Ca at 2.52 Å
O ×4; neighbours 2 B at 1.37–1.49 Å, 1 Ca at 2.36 Å
O ×4; neighbours 2 B at 1.36–1.49 Å
O ×4; neighbours 2 H at 0.96 Å, 1 Ca at 2.44 Å
O ×4; neighbours 1 H at 0.97 Å, 1 B at 1.38 Å
O ×4; neighbours 2 H at 0.96–0.98 Å, 2 Na at 2.32–2.68 Å
Volume 368.9 Å³ per formula unit, formation energy -9158 kJ/mol

---

Sc10V10O37
Space group P1 (No. 1), 57 atoms in the conventional cell
Cell: a = 3.263 Å, b = 3.524 Å, c = 58.442 Å, α = 89.78 °, β = 89.25 °, γ = 62.80 °
Sc ×1; neighbours 7 O at 2.05–2.73 Å
Sc ×1; neighbours 5 O at 1.90–2.23 Å
Sc ×1; neighbours 8 O at 2.04–2.85 Å
Sc ×1; neighbours 8 O at 2.05–2.82 Å
Sc ×1; neighbours 8 O at 2.04–2.41 Å
Sc ×1; neighbours 8 O at 2.03–2.43 Å
Sc ×1; neighbours 8 O at 2.04–2.85 Å
Sc ×1; neighbours 8 O at 2.03–2.88 Å
Sc ×1; neighbours 4 O at 1.91–2.04 Å
Sc ×1; neighbours 7 O at 2.08–2.63 Å
V ×1; neighbours 8 O at 1.60–2.41 Å
V ×1; neighbours 8 O at 1.80–2.70 Å
V ×1; neighbours 8 O at 1.92–2.62 Å
V ×1; neighbours 7 O at 1.96–2.56 Å
V ×1; neighbours 5 O at 1.83–2.11 Å
V ×1; neighbours 5 O at 1.82–2.03 Å
V ×1; neighbours 7 O at 2.05–2.63 Å
V ×1; neighbours 7 O at 1.94–2.69 Å
V ×1; neighbours 8 O at 1.94–2.41 Å
V ×1; neighbours 8 O at 1.90–2.56 Å
O ×1; neighbours 4 V at 1.81–2.33 Å
O ×1; neighbours 4 V at 1.88–2.70 Å
O ×1; neighbours 4 V at 1.80–2.41 Å
O ×1; neighbours 4 V at 1.95–2.15 Å
O ×1; neighbours 4 V at 1.92–2.62 Å
O ×1; neighbours 4 V at 1.83–2.56 Å
O ×1; neighbours 4 V at 1.97–2.08 Å
O ×1; neighbours 3 V at 1.91–2.11 Å
O ×1; neighbours 4 V at 2.01–2.06 Å
O ×1; neighbours 4 V at 1.84–2.63 Å
O ×1; neighbours 4 V at 2.03–2.12 Å
O ×1; neighbours 4 V at 2.05–2.12 Å
O ×1; neighbours 4 V at 1.90–2.13 Å
O ×1; neighbours 4 V at 1.82–2.69 Å
O ×1; neighbours 4 V at 1.94–2.41 Å
O ×1; neighbours 3 V at 1.90–2.56 Å, 1 Sc at 2.23 Å
O ×1; neighbours 4 V at 1.94–2.15 Å
O ×1; neighbours 3 Sc at 2.02–2.07 Å, 1 V at 2.51 Å
O ×1; neighbours 4 Sc at 2.05–2.14 Å
O ×1; neighbours 4 Sc at 1.90–2.73 Å
O ×1; neighbours 1 O at 1.44 Å, 4 Sc at 2.18–2.85 Å
O ×1; neighbours 4 Sc at 2.05–2.18 Å
O ×1; neighbours 4 Sc at 2.04–2.22 Å
O ×1; neighbours 1 O at 1.48 Å, 4 Sc at 2.20–2.43 Å
O ×1; neighbours 1 O at 1.44 Å, 4 Sc at 2.19–2.82 Å
O ×1; neighbours 4 Sc at 2.04–2.17 Å
O ×1; neighbours 4 Sc at 2.03–2.20 Å
O ×1; neighbours 1 O at 1.42 Å, 4 Sc at 2.24–2.85 Å
O ×1; neighbours 1 O at 1.48 Å, 4 Sc at 2.19–2.41 Å
O ×1; neighbours 4 Sc at 2.04–2.22 Å
O ×1; neighbours 4 Sc at 2.03–2.30 Å
O ×1; neighbours 1 O at 1.42 Å, 4 Sc at 2.18–2.88 Å
O ×1; neighbours 4 Sc at 1.91–2.63 Å
O ×1; neighbours 4 Sc at 2.08 Å
O ×1; neighbours 1 V at 1.60 Å
O ×1; neighbours 3 Sc at 2.00–2.04 Å
O ×1; neighbours 3 V at 1.90–2.17 Å
Volume 597.7 Å³ per formula unit, formation energy -15210 kJ/mol

* * *

MgV2O2F6
Space group C2 (No. 5), 22 atoms in the conventional cell
Cell: a = 13.712 Å, b = 4.670 Å, c = 4.568 Å, β = 108.54 °
Mg ×2 at 0.0000 0.6985 0.0000; neighbours 4 F at 1.88 Å
V ×4 at 0.3058 0.2803 0.3221; neighbours 2 O at 1.63–2.02 Å, 4 F at 1.92–2.02 Å
O ×4 at 0.2041 0.0405 0.4526; neighbours 2 V at 1.63–2.02 Å
F ×4 at 0.4111 0.0636 0.6220; neighbours 1 Mg at 1.88 Å, 1 V at 1.93 Å
F ×4 at 0.2964 0.9401 0.0395; neighbours 2 V at 1.94–2.02 Å
F ×4 at 0.0884 0.9088 0.8379; neighbours 1 Mg at 1.88 Å, 1 V at 1.92 Å
Volume 138.7 Å³ per formula unit, formation energy -3243 kJ/mol

---

TmRh2Sb
Space group Fm-3m (No. 225), 16 atoms in the conventional cell
Cell: a = 6.522 Å
Tm ×4 at 0.5000 0.5000 0.0000; neighbours 8 Rh at 2.82 Å, 6 Sb at 3.26 Å, 12 Tm at 4.61 Å
Sb ×4 at 0.5000 0.0000 0.0000; neighbours 8 Rh at 2.82 Å, 6 Tm at 3.26 Å
Rh ×8 at 0.7500 0.2500 0.7500; neighbours 4 Sb at 2.82 Å, 4 Tm at 2.82 Å, 6 Rh at 3.26 Å
Volume 69.4 Å³ per formula unit, formation energy -314 kJ/mol
Same arrangement of atoms: ErRh2Pb, HoTaOs2, DyLuRu2, TmMnRh2

---

CrSbSe3
Space group Pnma (No. 62), 20 atoms in the conventional cell
Cell: a = 9.137 Å, b = 3.763 Å, c = 13.365 Å
Cr ×4 at 0.1556 0.7500 0.4554; neighbours 6 Se at 2.49–2.58 Å
Sb ×4 at 0.4706 0.2500 0.3420; neighbours 3 Se at 2.64–2.66 Å
Se ×4 at 0.1720 0.7500 0.0158; neighbours 2 Cr at 2.58 Å, 1 Sb at 2.66 Å
Se ×4 at 0.2161 0.2500 0.7868; neighbours 1 Cr at 2.54 Å, 2 Sb at 2.64 Å
Se ×4 at 0.5016 0.7500 0.8910; neighbours 3 Cr at 2.49–2.52 Å
Volume 114.9 Å³ per formula unit, formation energy -255 kJ/mol

---

MgMo4O8
Space group P1 (No. 1), 13 atoms in the conventional cell
Cell: a = 2.841 Å, b = 7.422 Å, c = 7.750 Å, α = 73.52 °, β = 80.47 °, γ = 79.18 °
Mg ×1 at 0.9889 0.2834 0.7665; neighbours 4 O at 1.92–2.03 Å
Mo ×1 at 0.2943 0.6023 0.8663; neighbours 6 O at 2.00–2.17 Å, 4 Mo at 2.55–2.84 Å
Mo ×1 at 0.8394 0.8283 0.4807; neighbours 6 O at 2.01–2.10 Å, 4 Mo at 2.52–2.84 Å
Mo ×1 at 0.2073 0.1190 0.4630; neighbours 6 O at 2.03–2.13 Å, 4 Mo at 2.52–2.84 Å
Mo ×1 at 0.6103 0.5668 0.1653; neighbours 6 O at 1.99–2.11 Å, 4 Mo at 2.55–2.84 Å
O ×1 at 0.1418 0.3981 0.3128; neighbours 3 Mo at 1.99–2.06 Å
O ×1 at 0.5882 0.1991 0.6374; neighbours 2 Mg at 1.92 Å, 2 Mo at 2.13 Å
O ×1 at 0.4512 0.7259 0.3464; neighbours 3 Mo at 2.01–2.02 Å
O ×1 at 0.8736 0.5641 0.6737; neighbours 1 Mg at 1.98 Å, 3 Mo at 2.07–2.17 Å
O ×1 at 0.8405 0.3919 0.9850; neighbours 1 Mg at 2.03 Å, 3 Mo at 2.11 Å
O ×1 at 0.2401 0.8621 0.6659; neighbours 4 Mo at 2.06–2.10 Å
O ×1 at 0.0775 0.7612 0.0425; neighbours 3 Mo at 2.00–2.07 Å
O ×1 at 0.8052 0.0812 0.2862; neighbours 3 Mo at 2.03–2.04 Å
Volume 152.8 Å³ per formula unit, formation energy -2338 kJ/mol

---

AgAl3
Space group Pm-3m (No. 221), 4 atoms in the conventional cell
Cell: a = 4.052 Å
Al ×3 at 0.0000 0.5000 0.5000; neighbours 8 Al at 2.86 Å, 4 Ag at 2.86 Å
Ag ×1 at 0.0000 0.0000 0.0000; neighbours 12 Al at 2.86 Å
Volume 66.5 Å³ per formula unit, formation energy 28 kJ/mol
Same arrangement of atoms: Cd3P, CrCo3, Sc3Sn, KCa3

---

Ba3Ta2Se9
Space group P2_1/c (No. 14), 56 atoms in the conventional cell
Cell: a = 7.299 Å, b = 12.326 Å, c = 17.503 Å, β = 97.37 °
Ba ×4 at 0.2670 0.5932 0.9151; neighbours 10 Se at 3.27–4.01 Å
Ba ×4 at 0.2498 0.2542 0.7543; neighbours 12 Se at 3.28–4.04 Å
Ba ×4 at 0.7445 0.0608 0.9195; neighbours 11 Se at 3.29–4.05 Å
Ta ×4 at 0.7169 0.4429 0.8521; neighbours 6 Se at 2.38–2.86 Å
Ta ×4 at 0.7717 0.4315 0.6547; neighbours 6 Se at 2.41–3.01 Å
Se ×4 at 0.7514 0.2686 0.7610; neighbours 1 Se at 2.46 Å, 2 Ta at 2.71–2.75 Å, 4 Ba at 3.65–3.78 Å
Se ×4 at 0.9617 0.2892 0.8819; neighbours 1 Se at 2.46 Å, 1 Ta at 2.61 Å, 2 Ba at 3.29–3.34 Å
Se ×4 at 0.9892 0.3381 0.5839; neighbours 1 Ta at 2.43 Å, 4 Ba at 3.37–3.55 Å
Se ×4 at 0.9930 0.5131 0.7610; neighbours 2 Ta at 2.51–2.86 Å, 4 Ba at 3.30–3.94 Å
Se ×4 at 0.8207 0.5803 0.9431; neighbours 1 Ta at 2.38 Å, 4 Ba at 3.36–4.04 Å
Se ×4 at 0.4986 0.5277 0.7505; neighbours 2 Ta at 2.46–3.01 Å, 4 Ba at 3.29–3.83 Å
Se ×4 at 0.4900 0.3496 0.9185; neighbours 1 Ta at 2.43 Å, 4 Ba at 3.29–4.01 Å
Se ×4 at 0.4999 0.3112 0.6168; neighbours 1 Ta at 2.50 Å, 3 Ba at 3.27–3.57 Å
Se ×4 at 0.7009 0.5868 0.5727; neighbours 1 Ta at 2.41 Å, 4 Ba at 3.29–4.05 Å
Volume 390.4 Å³ per formula unit, formation energy -2006 kJ/mol